# Relaxed crystal structure (computed, from a machine-learned potential, ±0.7 kcal/mol per atom)

Li3Cu3Ti2O10
Space group P-1 (No. 2), 18 atoms in the conventional cell
Cell: a = 5.048 Å, b = 5.276 Å, c = 7.718 Å, α = 109.08 °, β = 96.28 °, γ = 106.11 °
Li ×2 at 0.1846 0.9290 0.3793; neighbours 5 O at 1.93–2.33 Å
Li ×1 at 0.5000 0.5000 0.5000; neighbours 4 O at 1.89–2.10 Å
Ti ×2 at 0.1248 0.6963 0.6913; neighbours 6 O at 1.82–2.06 Å, 1 Ti at 2.89 Å
Cu ×1 at 0.0000 0.5000 0.0000; neighbours 6 O at 1.85–2.39 Å
Cu ×2 at 0.7063 0.8710 0.9109; neighbours 6 O at 1.97–2.02 Å
O ×2 at 0.0566 0.0516 0.8451; neighbours 3 Cu at 1.97–2.39 Å, 1 Ti at 2.01 Å, 1 Li at 2.05 Å
O ×2 at 0.3116 0.7382 0.9540; neighbours 3 Cu at 1.87–2.02 Å, 1 Ti at 2.06 Å
O ×2 at 0.0904 0.3091 0.5266; neighbours 2 Ti at 1.89–1.97 Å, 3 Li at 1.97–2.17 Å
O ×2 at 0.2053 0.4835 0.2073; neighbours 2 Cu at 1.85–1.99 Å, 1 Ti at 2.05 Å, 1 Li at 2.33 Å
O ×2 at 0.4866 0.8443 0.6731; neighbours 1 Ti at 1.82 Å, 2 Li at 1.89–1.93 Å, 1 Cu at 1.98 Å
Volume 182.0 Å³ per formula unit, formation energy -759 kcal/mol